Crystal structures (calculated, ±1.2 kcal/mol per atom)

### In2Mo3O12
Space group P2_1/c (No. 14), 136 atoms in the conventional cell
Cell: a = 16.308 Å, b = 9.691 Å, c = 16.120 Å, β = 108.67 °
In ×4; neighbours 6 O at 2.10–2.14 Å
In ×4; neighbours 6 O at 2.11–2.16 Å
In ×4; neighbours 6 O at 2.11–2.16 Å
In ×4; neighbours 6 O at 2.11–2.14 Å
Mo ×4; neighbours 4 O at 1.75 Å
Mo ×4; neighbours 4 O at 1.75 Å
Mo ×4; neighbours 4 O at 1.76 Å
Mo ×4; neighbours 4 O at 1.75 Å
Mo ×4; neighbours 4 O at 1.76 Å
Mo ×4; neighbours 4 O at 1.76 Å
O ×4; neighbours 1 Mo at 1.75 Å, 1 In at 2.10 Å
O ×4; neighbours 1 Mo at 1.76 Å, 1 In at 2.14 Å
O ×4; neighbours 1 Mo at 1.76 Å, 1 In at 2.13 Å
O ×4; neighbours 1 Mo at 1.76 Å, 1 In at 2.13 Å
O ×4; neighbours 1 Mo at 1.76 Å, 1 In at 2.14 Å
O ×4; neighbours 1 Mo at 1.77 Å, 1 In at 2.14 Å
O ×4; neighbours 1 Mo at 1.76 Å, 1 In at 2.14 Å
O ×4; neighbours 1 Mo at 1.76 Å, 1 In at 2.11 Å
O ×4; neighbours 1 Mo at 1.76 Å, 1 In at 2.11 Å
O ×4; neighbours 1 Mo at 1.76 Å, 1 In at 2.12 Å
O ×4; neighbours 1 Mo at 1.76 Å, 1 In at 2.14 Å
O ×4; neighbours 1 Mo at 1.75 Å, 1 In at 2.11 Å
O ×4; neighbours 1 Mo at 1.76 Å, 1 In at 2.16 Å
O ×4; neighbours 1 Mo at 1.76 Å, 1 In at 2.11 Å
O ×4; neighbours 1 Mo at 1.76 Å, 1 In at 2.11 Å
O ×4; neighbours 1 Mo at 1.76 Å, 1 In at 2.13 Å
O ×4; neighbours 1 Mo at 1.76 Å, 1 In at 2.11 Å
O ×4; neighbours 1 Mo at 1.75 Å, 1 In at 2.11 Å
O ×4; neighbours 1 Mo at 1.77 Å, 1 In at 2.16 Å
O ×4; neighbours 1 Mo at 1.76 Å, 1 In at 2.11 Å
O ×4; neighbours 1 Mo at 1.76 Å, 1 In at 2.12 Å
O ×4; neighbours 1 Mo at 1.76 Å, 1 In at 2.11 Å
O ×4; neighbours 1 Mo at 1.76 Å, 1 In at 2.13 Å
O ×4; neighbours 1 Mo at 1.76 Å, 1 In at 2.14 Å
Volume 301.7 Å³ per formula unit, formation energy -761 kcal/mol

---

### NaMg2Ge2PS5O24
Space group P1 (No. 1), 105 atoms in the conventional cell
Cell: a = 8.095 Å, b = 8.116 Å, c = 22.181 Å, α = 89.94 °, β = 89.73 °, γ = 60.11 °
Na: neighbours 6 to 8 O at 2.38–3.05 Å
Mg: neighbours 6 O at 1.88–2.24 Å
Ge: neighbours 6 O at 1.77–1.96 Å
P: neighbours 4 O at 1.47–1.59 Å
S: neighbours 4 O at 1.42–1.53 Å
O: neighbours 0 to 1 P at 1.47–1.59 Å, 0 to 1 Ge at 1.77–1.96 Å, 0 to 1 S at 1.42–1.53 Å, 0 to 1 Mg at 1.88–2.24 Å, 0 to 2 Na at 2.38–3.05 Å
Volume 421.1 Å³ per formula unit, formation energy -1570 kcal/mol

---

### CeCoGe3
Space group I4mm (No. 107), 10 atoms in the conventional cell
Cell: a = 4.286 Å, c = 9.781 Å
Ce ×2; neighbours 12 Ge at 3.10–3.32 Å, 5 Co at 3.27–3.44 Å, 4 Ce at 4.29 Å
Co ×2; neighbours 5 Ge at 2.28–2.33 Å, 5 Ce at 3.27–3.44 Å
Ge ×4; neighbours 2 Co at 2.33 Å, 2 Ge at 2.73 Å, 4 Ce at 3.19–3.32 Å
Ge ×2; neighbours 1 Co at 2.28 Å, 4 Ge at 2.73 Å, 4 Ce at 3.10 Å
Volume 89.9 Å³ per formula unit, formation energy -77 kcal/mol
Same arrangement of atoms: SrIrGe3, SmIrSi3, PrFeGe3, EuNiGe3